# Pt–S compounds (calculated, from a machine-learned potential, ±3 kJ/mol per atom of the compound)

- PtS: S per Pt 1.00, formation energy per Pt -79 kJ/mol, formation energy per S -79 kJ/mol
- PtS2: S per Pt 2.00, formation energy per Pt -107 kJ/mol, formation energy per S -54 kJ/mol


# Pu–Se compounds (±0.9 kcal/mol per atom of the compound)

| compound | Se per Pu | formation energy per Pu (kcal/mol) | formation energy per Se (kcal/mol) |
| --- | --- | --- | --- |
| PuSe | 1.00 | -88 | -88 |
| Pu3Se4 | 1.33 | -108 | -81 |
| Pu2Se3 | 1.50 | -114 | -76 |
| PuSe2 | 2.00 | -117 | -58 |

3 PuSe + Se → Pu3Se4: -60 ± 6 kcal/mol, or -60 per Se
2 Pu3Se4 + Se -> 3 Pu2Se3: -32 ± 13 kcal/mol, or -32 per Se
Pu2Se3 + Se -> 2 PuSe2: -6 ± 5 kcal/mol, or -6 per Se